Relaxed crystal structures (computed, ±0.05 eV per atom)

Nb4SiTe4
Space group Pbam (No. 55), 36 atoms in the conventional cell
Cell: a = 10.413 Å, b = 18.141 Å, c = 4.829 Å
Nb ×4 at 0.5666 0.8789 0.0000; neighbours 2 Si at 2.60 Å, 4 Te at 2.81–2.91 Å, 6 Nb at 2.99–3.28 Å
Nb ×4 at 0.7127 0.0372 0.0000; neighbours 2 Si at 2.61 Å, 4 Te at 2.81–2.91 Å, 6 Nb at 2.99–3.28 Å
Nb ×4 at 0.6968 0.9403 0.5000; neighbours 2 Si at 2.61 Å, 4 Te at 2.83–2.92 Å, 6 Nb at 2.99–3.27 Å
Nb ×4 at 0.3968 0.8878 0.5000; neighbours 2 Si at 2.60 Å, 4 Te at 2.81–2.90 Å, 6 Nb at 3.00–3.27 Å
Si ×4 at 0.5000 0.0000 0.7500; neighbours 2 Si at 2.41 Å, 8 Nb at 2.60 Å
Te ×4 at 0.8609 0.0648 0.5000; neighbours 4 Nb at 2.82–2.91 Å
Te ×4 at 0.3256 0.8092 0.0000; neighbours 4 Nb at 2.81–2.90 Å
Te ×4 at 0.8363 0.8987 0.0000; neighbours 4 Nb at 2.82–2.92 Å
Te ×4 at 0.6100 0.7927 0.5000; neighbours 4 Nb at 2.81–2.91 Å
Volume 228.1 Å³ per formula unit, formation energy -6.17 eV per formula unit

---

Nb4V2Si5
Space group Ibam (No. 72), 44 atoms in the conventional cell
Cell: a = 7.828 Å, b = 16.382 Å, c = 4.986 Å
Nb ×8 at 0.8860 0.1436 0.0000; neighbours 7 Si at 2.67–2.86 Å, 6 Nb at 3.02–3.58 Å, 4 V at 3.11–3.36 Å
Nb ×8 at 0.7549 0.4359 0.0000; neighbours 7 Si at 2.49–2.79 Å, 6 Nb at 3.02–3.58 Å, 2 V at 3.10 Å
V ×8 at 0.0000 0.3087 0.7500; neighbours 6 Si at 2.47–2.66 Å, 2 V at 2.49 Å, 6 Nb at 3.10–3.36 Å
Si ×8 at 0.7052 0.2832 0.0000; neighbours 4 V at 2.53–2.66 Å, 5 Nb at 2.53–2.86 Å
Si ×8 at 0.5846 0.0675 0.0000; neighbours 2 V at 2.47 Å, 5 Nb at 2.49–2.79 Å, 1 Si at 2.58 Å
Si ×4 at 0.5000 0.5000 0.2500; neighbours 2 Si at 2.49 Å, 8 Nb at 2.58–2.81 Å
Volume 159.8 Å³ per formula unit, formation energy -7.17 eV per formula unit


Nb3V3Si2
Space group R32 (No. 155), 24 atoms in the conventional cell
Cell: a = 6.937 Å, c = 8.520 Å
Nb ×9; neighbours 6 V at 2.45–3.01 Å, 4 Si at 2.73–2.77 Å, 4 Nb at 3.01 Å
V ×9; neighbours 6 Nb at 2.45–3.01 Å, 4 Si at 2.72–2.75 Å, 4 V at 3.00–3.01 Å
Si ×6; neighbours 6 V at 2.72–2.75 Å, 6 Nb at 2.73–2.77 Å
Volume 118.4 Å³ per formula unit, formation energy -3.01 eV per formula unit
Same arrangement of atoms: Nb3V3Ir2, Cr3Mo3Si2, Nb3V3Ge2

NbVSi
Space group Amm2 (No. 38), 24 atoms in the conventional cell
Cell: a = 8.286 Å, b = 4.980 Å, c = 8.410 Å
Nb ×4; neighbours 7 Si at 2.88–2.95 Å, 4 Nb at 2.92–3.08 Å, 5 V at 2.93–2.97 Å
Nb ×4; neighbours 5 Si at 2.81–2.90 Å, 7 V at 2.91–2.96 Å, 4 Nb at 2.92–3.20 Å
V ×2; neighbours 6 Si at 2.42–2.49 Å, 6 Nb at 2.93–2.95 Å
V ×4; neighbours 4 V at 2.37–2.57 Å, 2 Si at 2.50 Å, 6 Nb at 2.91–2.93 Å
V ×2; neighbours 4 V at 2.37–2.52 Å, 2 Si at 2.49 Å, 6 Nb at 2.96 Å
Si ×4; neighbours 4 V at 2.49 Å, 2 Si at 2.61 Å, 6 Nb at 2.81–2.95 Å
Si ×4; neighbours 4 Si at 2.41–2.61 Å, 2 V at 2.42–2.47 Å, 6 Nb at 2.88 Å
Volume 43.4 Å³ per formula unit, formation energy -1.21 eV per formula unit

Nb2V4Si5
Space group Ibam (No. 72), 44 atoms in the conventional cell
Cell: a = 7.555 Å, b = 16.305 Å, c = 5.101 Å
Nb ×8; neighbours 6 Si at 2.55–2.64 Å, 2 Nb at 2.55 Å, 6 V at 3.05–3.25 Å
V ×8; neighbours 7 Si at 2.57–2.84 Å, 6 V at 3.03–3.51 Å, 4 Nb at 3.16–3.25 Å
V ×8; neighbours 7 Si at 2.35–2.81 Å, 6 V at 3.03–3.51 Å, 2 Nb at 3.05 Å
Si ×8; neighbours 5 V at 2.35–2.81 Å, 1 Si at 2.41 Å, 2 Nb at 2.55 Å
Si ×8; neighbours 5 V at 2.40–2.84 Å, 4 Nb at 2.57–2.64 Å
Si ×4; neighbours 8 V at 2.52–2.79 Å, 2 Si at 2.55 Å
Volume 157.1 Å³ per formula unit, formation energy -4.52 eV per formula unit

Nb5V5Si6
Space group Amm2 (No. 38), 32 atoms in the conventional cell
Cell: a = 5.186 Å, b = 12.821 Å, c = 7.287 Å
Nb ×8; neighbours 3 Nb at 2.58–3.15 Å, 6 Si at 2.60–2.64 Å, 5 V at 3.01–3.11 Å
Nb ×2; neighbours 5 Si at 2.55–2.80 Å, 6 V at 3.06–3.19 Å, 4 Nb at 3.15 Å
V ×4; neighbours 5 Si at 2.48–2.77 Å, 5 Nb at 3.06–3.11 Å, 5 V at 3.19–3.22 Å
V ×2; neighbours 5 Si at 2.49–2.75 Å, 4 Nb at 3.06 Å, 6 V at 3.20–3.29 Å
V ×4; neighbours 5 Si at 2.45–2.76 Å, 6 Nb at 3.01–3.19 Å, 4 V at 3.19–3.40 Å
Si ×2; neighbours 4 V at 2.48–2.75 Å, 5 Nb at 2.63–2.79 Å
Si ×4; neighbours 4 V at 2.49–2.76 Å, 5 Nb at 2.55–2.62 Å
Si ×2; neighbours 3 V at 2.48–2.66 Å, 6 Nb at 2.63–2.80 Å
Si ×4; neighbours 5 V at 2.45–2.77 Å, 4 Nb at 2.63 Å
Volume 242.3 Å³ per formula unit, formation energy -7.09 eV per formula unit